Relaxed crystal structures (computed, from a machine-learned potential, ±0.05 eV per atom)

### BeCl2
Space group P1 (No. 1), 36 atoms in the conventional cell
Cell: a = 9.196 Å, b = 9.390 Å, c = 10.446 Å, α = 91.82 °, β = 91.93 °, γ = 90.21 °
Be ×1 at 0.5265 0.0715 0.2871; neighbours 3 Cl at 1.84–1.99 Å
Be ×1 at 0.1352 0.0505 0.5997; neighbours 4 Cl at 2.02–2.06 Å
Be ×1 at 0.9125 0.6441 0.5420; neighbours 4 Cl at 1.88–2.27 Å
Be ×1 at 0.7767 0.4189 0.9383; neighbours 4 Cl at 2.00–2.07 Å
Be ×1 at 0.3097 0.4776 0.9773; neighbours 4 Cl at 2.00–2.04 Å
Be ×1 at 0.0959 0.5244 0.8244; neighbours 4 Cl at 2.00–2.06 Å
Be ×1 at 0.3855 0.9523 0.6892; neighbours 4 Cl at 1.99–2.06 Å
Be ×1 at 0.9723 0.4224 0.1943; neighbours 3 Cl at 1.92–1.94 Å
Be ×1 at 0.7229 0.9617 0.5552; neighbours 4 Cl at 2.02–2.06 Å
Be ×1 at 0.4984 0.3347 0.1073; neighbours 4 Cl at 2.02–2.05 Å
Be ×1 at 0.0336 0.3371 0.4076; neighbours 4 Cl at 1.97–2.08 Å
Be ×1 at 0.6540 0.7406 0.8019; neighbours 4 Cl at 1.87–2.21 Å
Cl ×1 at 0.1493 0.6195 0.9971; neighbours 2 Be at 2.00–2.03 Å
Cl ×1 at 0.4826 0.5475 0.0847; neighbours 2 Be at 2.01 Å
Cl ×1 at 0.6603 0.5217 0.8058; neighbours 2 Be at 2.00–2.06 Å
Cl ×1 at 0.6550 0.2506 0.9922; neighbours 2 Be at 2.04 Å
Cl ×1 at 0.8350 0.5380 0.1024; neighbours 2 Be at 1.92–2.07 Å
Cl ×1 at 0.3840 0.9689 0.1974; neighbours 1 Be at 1.84 Å
Cl ×1 at 0.0332 0.6768 0.7058; neighbours 2 Be at 2.00–2.02 Å
Cl ×1 at 0.1395 0.4823 0.3001; neighbours 2 Be at 1.93–2.06 Å
Cl ×1 at 0.9158 0.0450 0.6264; neighbours 2 Be at 2.04 Å
Cl ×1 at 0.5648 0.0714 0.6458; neighbours 2 Be at 2.03–2.06 Å
Cl ×1 at 0.2646 0.8948 0.5293; neighbours 2 Be at 2.02 Å
Cl ×1 at 0.1849 0.2282 0.4987; neighbours 2 Be at 1.97–2.06 Å
Cl ×1 at 0.7794 0.8498 0.9106; neighbours 1 Be at 1.87 Å
Cl ×1 at 0.9291 0.2329 0.2516; neighbours 2 Be at 1.94–2.08 Å
Cl ×1 at 0.2944 0.2793 0.0487; neighbours 2 Be at 2.02–2.03 Å
Cl ×1 at 0.9622 0.3535 0.8546; neighbours 2 Be at 2.03–2.06 Å
Cl ×1 at 0.2349 0.0759 0.7744; neighbours 2 Be at 2.02 Å
Cl ×1 at 0.4384 0.7915 0.8017; neighbours 2 Be at 1.99–2.04 Å
Cl ×1 at 0.7007 0.7493 0.5963; neighbours 3 Be at 2.06–2.27 Å
Cl ×1 at 0.5395 0.2831 0.2926; neighbours 2 Be at 1.99–2.03 Å
Cl ×1 at 0.9585 0.7496 0.3987; neighbours 1 Be at 1.88 Å
Cl ×1 at 0.8767 0.4291 0.5141; neighbours 2 Be at 2.03–2.05 Å
Cl ×1 at 0.2949 0.4474 0.7835; neighbours 2 Be at 2.02 Å
Cl ×1 at 0.6991 0.9780 0.3630; neighbours 2 Be at 1.97–2.02 Å
Volume 75.1 Å³ per formula unit, formation energy -4.84 eV per formula unit

### BeCl2
Space group Ibam (No. 72), 12 atoms in the conventional cell
Cell: a = 5.181 Å, b = 9.683 Å, c = 5.197 Å
Be ×4 at 0.0000 0.5000 0.2500; neighbours 4 Cl at 2.02 Å
Cl ×8 at 0.2107 0.3869 0.5000; neighbours 2 Be at 2.02 Å
Volume 65.2 Å³ per formula unit, formation energy -5.14 eV per formula unit

### BeCl2
Space group P3_221 (No. 154), 27 atoms in the conventional cell
Cell: a = 11.098 Å, c = 8.152 Å
Be ×6 at 0.7027 0.2560 0.0283; neighbours 4 Cl at 2.01–2.04 Å
Be ×3 at 0.0000 0.3936 0.8333; neighbours 4 Cl at 2.01 Å
Cl ×6 at 0.4745 0.5535 0.6928; neighbours 2 Be at 2.01 Å
Cl ×6 at 0.3666 0.1496 0.2703; neighbours 2 Be at 2.01–2.03 Å
Cl ×6 at 0.5667 0.2811 0.6061; neighbours 2 Be at 2.01–2.04 Å
Volume 96.6 Å³ per formula unit, formation energy -5.05 eV per formula unit

### Cs2BeCl4
Space group Pnma (No. 62), 28 atoms in the conventional cell
Cell: a = 9.534 Å, b = 7.069 Å, c = 12.277 Å
Cs ×4 at 0.6522 0.2500 0.6026; neighbours 11 Cl at 3.56–3.96 Å
Cs ×4 at 0.9734 0.2500 0.3269; neighbours 9 Cl at 3.39–3.64 Å
Be ×4 at 0.7470 0.2500 0.9175; neighbours 4 Cl at 2.02 Å
Cl ×4 at 0.0356 0.2500 0.6024; neighbours 1 Be at 2.03 Å, 5 Cs at 3.43–3.79 Å
Cl ×4 at 0.8064 0.2500 0.0758; neighbours 1 Be at 2.03 Å, 5 Cs at 3.39–3.96 Å
Cl ×8 at 0.1726 0.5163 0.1535; neighbours 1 Be at 2.02 Å, 5 Cs at 3.42–3.81 Å
Volume 206.9 Å³ per formula unit, formation energy -15.25 eV per formula unit

### BeH12N4Cl2
Space group Pna2_1 (No. 33), 76 atoms in the conventional cell
Cell: a = 9.376 Å, b = 11.785 Å, c = 6.615 Å
Be ×4 at 0.7448 0.5755 0.5582; neighbours 4 N at 1.71–1.74 Å
H ×4 at 0.8600 0.4012 0.5075; neighbours 1 N at 1.02 Å
H ×4 at 0.6940 0.3858 0.5722; neighbours 1 N at 1.02 Å
H ×4 at 0.8125 0.4172 0.7436; neighbours 1 N at 1.02 Å
H ×4 at 0.9181 0.6553 0.7629; neighbours 1 N at 1.02 Å
H ×4 at 0.7663 0.6396 0.8873; neighbours 1 N at 1.02 Å
H ×4 at 0.7817 0.7406 0.7228; neighbours 1 N at 1.02 Å
H ×4 at 0.5269 0.6381 0.6741; neighbours 1 N at 1.02 Å
H ×4 at 0.5308 0.6383 0.4248; neighbours 1 N at 1.02 Å
H ×4 at 0.5061 0.5192 0.5487; neighbours 1 N at 1.02 Å
H ×4 at 0.8267 0.5545 0.2340; neighbours 1 N at 1.02 Å
H ×4 at 0.9235 0.6469 0.3570; neighbours 1 N at 1.02 Å
H ×4 at 0.7662 0.6834 0.2669; neighbours 1 N at 1.02 Å
N ×4 at 0.7827 0.4344 0.5978; neighbours 3 H at 1.02 Å, 1 Be at 1.72 Å
N ×4 at 0.8099 0.6582 0.7504; neighbours 3 H at 1.02 Å, 1 Be at 1.71 Å
N ×4 at 0.5610 0.5942 0.5505; neighbours 3 H at 1.02 Å, 1 Be at 1.74 Å
N ×4 at 0.8214 0.6199 0.3356; neighbours 3 H at 1.02 Å, 1 Be at 1.72 Å
Cl ×4 at 0.6447 0.8857 0.5758
Cl ×4 at 0.0334 0.8190 0.0593
Volume 182.8 Å³ per formula unit, formation energy -13.05 eV per formula unit

### BeH12N4Cl2
Space group Pna2_1 (No. 33), 76 atoms in the conventional cell
Cell: a = 9.372 Å, b = 11.770 Å, c = 6.608 Å
Be ×4 at 0.7448 0.0756 0.5581; neighbours 4 N at 1.71–1.74 Å
H ×4 at 0.8601 0.9011 0.5058; neighbours 1 N at 1.02 Å
H ×4 at 0.6945 0.8854 0.5729; neighbours 1 N at 1.02 Å
H ×4 at 0.8141 0.9172 0.7429; neighbours 1 N at 1.02 Å
H ×4 at 0.9182 0.1555 0.7625; neighbours 1 N at 1.02 Å
H ×4 at 0.7665 0.1398 0.8874; neighbours 1 N at 1.02 Å
H ×4 at 0.7818 0.2410 0.7227; neighbours 1 N at 1.02 Å
H ×4 at 0.5267 0.1377 0.6754; neighbours 1 N at 1.02 Å
H ×4 at 0.5298 0.1378 0.4258; neighbours 1 N at 1.02 Å
H ×4 at 0.5062 0.0186 0.5502; neighbours 1 N at 1.02 Å
H ×4 at 0.8263 0.0548 0.2333; neighbours 1 N at 1.02 Å
H ×4 at 0.9231 0.1475 0.3560; neighbours 1 N at 1.02 Å
H ×4 at 0.7654 0.1838 0.2665; neighbours 1 N at 1.02 Å
N ×4 at 0.7833 0.9342 0.5972; neighbours 3 H at 1.02 Å, 1 Be at 1.72 Å
N ×4 at 0.8099 0.1584 0.7503; neighbours 3 H at 1.02 Å, 1 Be at 1.71 Å
N ×4 at 0.5607 0.0938 0.5514; neighbours 3 H at 1.02 Å, 1 Be at 1.74 Å
N ×4 at 0.8209 0.1203 0.3351; neighbours 3 H at 1.02 Å, 1 Be at 1.72 Å
Cl ×4 at 0.6445 0.3861 0.5755
Cl ×4 at 0.0330 0.3188 0.0598
Volume 182.2 Å³ per formula unit, formation energy -13.05 eV per formula unit